## RbAO3 in Pm-3m (No. 221): A = Gd, Tb, Dy, Ho and Yb (computed, ±0.03 eV/atom)

compound  a (Å)  volume per formula unit (Å³)  A–O distance (Å)  energy of formation (eV/atom)
RbGdO3    4.511  91.8                          2.26              −1.943
RbTbO3    4.279  78.3                          2.14              −2.310
RbDyO3    4.309  80.0                          2.15              −2.092
RbHoO3    4.422  86.4                          2.21              −2.022
RbYbO3    4.403  85.3                          2.20              −1.896

* * *

## Mixtures of solids and their lowest-energy products at 0 K

Rb2O + Tb2O3: no products of lower energy found
RhCl3 + CCl4: no products of lower energy found
2 AlI3 + 3 Sr = 2 Al + 3 SrI2   -11.38 ± 0.2 eV